## Cs3LBr6, L = Al, Ga and Tl, space group Fm-3m (No. 225) (calculated, machine-learned potential, ±3 kJ/mol per atom)

compound  a (Å)   volume per formula unit (Å³)  formation energy (kJ/mol)
Cs3AlBr6  11.542  384.4                         -1694
Cs3GaBr6  11.588  389.0                         -1533
Cs3TlBr6  11.944  426.0                         -1376

* * *

## E3AlCl6, E = K, Rb and Cs, space group Fm-3m (No. 225) (±0.03 eV per atom)

| compound | a (Å) | volume per formula unit (Å³) | E–Cl distance (Å) | energy of formation (eV per formula unit) |
| --- | --- | --- | --- | --- |
| K3AlCl6 | 10.351 | 277.3 | 2.87 | −20.78 |
| Rb3AlCl6 | 10.617 | 299.2 | 3.00 | −21.05 |
| Cs3AlCl6 | 10.959 | 329.1 | 3.17 | −21.52 |

* * *

## Cs3QCl6, Q = Al, Ga and Tl, space group Fm-3m (No. 225) (±3 kJ/mol per atom)

- Cs3AlCl6: a 10.959 Å, volume per formula unit 329.1 Å³, formation energy from the elements -2076 kJ/mol
- Cs3GaCl6: a 11.020 Å, volume per formula unit 334.6 Å³, formation energy from the elements -1876 kJ/mol
- Cs3TlCl6: a 11.402 Å, volume per formula unit 370.6 Å³, formation energy from the elements -1661 kJ/mol

* * *

## X3AlF6, X = Na, K, Rb and Cs, space group Fm-3m (No. 225) (±0.03 eV per atom)

- Na3AlF6: a 7.843 Å, volume per formula unit 120.6 Å³, energy of formation -33.76 eV per formula unit
- K3AlF6: a 8.499 Å, volume per formula unit 153.5 Å³, energy of formation -34.50 eV per formula unit
- Rb3AlF6: a 8.805 Å, volume per formula unit 170.7 Å³, energy of formation -34.39 eV per formula unit
- Cs3AlF6: a 9.188 Å, volume per formula unit 193.9 Å³, energy of formation -34.44 eV per formula unit

* * *

## Cs3AsX6, X = F, Cl, Br and I, space group Fm-3m (No. 225) (±0.7 kcal/mol per atom)

compound  a (Å)   volume per formula unit (Å³)  formation energy (kcal/mol)
Cs3AsF6   9.604   221.4                         -602
Cs3AsCl6  11.249  355.9                         -385
Cs3AsBr6  11.780  408.7                         -316
Cs3AsI6   12.579  497.6                         -244

* * *

## Cs3MO4, M = N, P and As, space group Pnma (No. 62) (±0.03 eV per atom)

compound,a (Å),b (Å),c (Å),M–O distance (Å),energy of formation (eV per formula unit)
Cs3NO4,11.795,8.791,6.126,1.39,-9.26
Cs3PO4,12.120,8.828,6.398,1.55,-19.73
Cs3AsO4,12.392,8.956,6.562,1.69,-15.85